Crystal structures (calculated, machine-learned potential, ±0.7 kcal/mol per atom)

### Mg30NiYO32
Space group P4/mmm (No. 123), 64 atoms in the conventional cell
Cell: a = 8.457 Å, c = 8.418 Å
Y ×1 at 0.0000 0.0000 0.0000; neighbours 6 O at 2.16–2.19 Å
Mg ×2 at 0.0000 0.5000 0.0000; neighbours 6 O at 2.04–2.13 Å
Mg ×2 at 0.0000 0.5000 0.5000; neighbours 6 O at 1.97–2.14 Å
Mg ×1 at 0.5000 0.5000 0.0000; neighbours 6 O at 2.10 Å
Mg ×1 at 0.5000 0.5000 0.5000; neighbours 6 O at 2.09–2.11 Å
Mg ×8 at 0.0000 0.2547 0.2599; neighbours 6 O at 2.02–2.19 Å
Mg ×8 at 0.5000 0.2504 0.2520; neighbours 6 O at 2.09–2.12 Å
Mg ×4 at 0.2560 0.2560 0.0000; neighbours 6 O at 2.06–2.17 Å
Mg ×4 at 0.2484 0.2484 0.5000; neighbours 6 O at 2.11–2.13 Å
Ni ×1 at 0.0000 0.0000 0.5000; neighbours 6 O at 2.05–2.26 Å
O ×4 at 0.2592 0.0000 0.0000; neighbours 5 Mg at 2.04–2.19 Å, 1 Y at 2.19 Å
O ×4 at 0.2668 0.0000 0.5000; neighbours 5 Mg at 1.97–2.11 Å, 1 Ni at 2.26 Å
O ×4 at 0.2519 0.5000 0.0000; neighbours 6 Mg at 2.06–2.13 Å
O ×4 at 0.2525 0.5000 0.5000; neighbours 6 Mg at 2.09–2.14 Å
O ×8 at 0.2493 0.2493 0.2492; neighbours 6 Mg at 2.10–2.12 Å
O ×2 at 0.0000 0.0000 0.2564; neighbours 1 Ni at 2.05 Å, 4 Mg at 2.15 Å, 1 Y at 2.16 Å
O ×4 at 0.0000 0.5000 0.2483; neighbours 6 Mg at 2.08–2.12 Å
O ×2 at 0.5000 0.5000 0.2490; neighbours 6 Mg at 2.10–2.11 Å
Volume 602.1 Å³ per formula unit, formation energy -4501 kcal/mol
Same arrangement of atoms: BaMg30NbO32, Mg30HfVO32

### K2HfO6
Space group P1 (No. 1), 36 atoms in the conventional cell
Cell: a = 3.197 Å, b = 12.902 Å, c = 13.909 Å, α = 66.58 °, β = 88.24 °, γ = 88.11 °
K ×1 at 0.6951 0.8162 0.6122; neighbours 10 O at 2.55–3.49 Å
K ×1 at 0.1961 0.1401 0.4178; neighbours 8 O at 2.71–3.40 Å
K ×1 at 0.1798 0.8549 0.0490; neighbours 8 O at 2.62–3.44 Å
K ×1 at 0.8015 0.2000 0.8950; neighbours 8 O at 2.61–3.00 Å
K ×1 at 0.7012 0.6975 0.3757; neighbours 9 O at 2.63–3.21 Å
K ×1 at 0.7472 0.3525 0.1081; neighbours 9 O at 2.59–3.51 Å
K ×1 at 0.1409 0.3272 0.6093; neighbours 11 O at 2.62–3.49 Å
K ×1 at 0.1884 0.6776 0.8924; neighbours 11 O at 2.59–3.41 Å
Hf ×1 at 0.2456 0.5162 0.7412; neighbours 7 O at 2.05–2.31 Å
Hf ×1 at 0.7002 0.5028 0.2585; neighbours 7 O at 2.06–2.38 Å
Hf ×1 at 0.2158 0.0062 0.2080; neighbours 8 O at 2.03–2.26 Å
Hf ×1 at 0.9116 0.0075 0.7424; neighbours 9 O at 2.08–2.42 Å
O ×1 at 0.2597 0.5556 0.5638; neighbours 1 O at 1.34 Å, 1 Hf at 2.31 Å, 3 K at 2.79–3.11 Å
O ×1 at 0.6993 0.5781 0.0723; neighbours 1 O at 1.34 Å, 1 Hf at 2.38 Å, 3 K at 2.75–2.85 Å
O ×1 at 0.6891 0.2889 0.4615; neighbours 1 O at 1.33 Å, 4 K at 2.71–2.84 Å
O ×1 at 0.2671 0.3316 0.9604; neighbours 1 O at 1.33 Å, 4 K at 2.69–2.75 Å
O ×1 at 0.2490 0.6518 0.5786; neighbours 1 O at 1.34 Å, 1 Hf at 2.24 Å, 4 K at 2.79–3.21 Å
O ×1 at 0.7041 0.6587 0.1098; neighbours 1 O at 1.34 Å, 1 Hf at 2.24 Å, 4 K at 2.81–3.41 Å
O ×1 at 0.6908 0.4006 0.4301; neighbours 1 O at 1.33 Å, 1 Hf at 2.22 Å, 2 K at 2.73–2.86 Å
O ×1 at 0.2308 0.4438 0.9172; neighbours 1 O at 1.33 Å, 1 Hf at 2.25 Å, 3 K at 2.87–2.97 Å
O ×1 at 0.7296 0.6103 0.7637; neighbours 2 Hf at 2.10 Å, 3 K at 2.66–2.81 Å
O ×1 at 0.2154 0.4105 0.2372; neighbours 2 Hf at 2.08 Å, 3 K at 2.71–3.40 Å
O ×1 at 0.1890 0.5842 0.2937; neighbours 2 Hf at 2.06–2.09 Å, 2 K at 2.63–2.78 Å
O ×1 at 0.7576 0.4159 0.7409; neighbours 2 Hf at 2.05 Å, 3 K at 2.76–3.25 Å
O ×1 at 0.2024 0.9093 0.4459; neighbours 1 O at 1.32 Å, 3 K at 2.67–2.84 Å
O ×1 at 0.7022 0.0691 0.2856; neighbours 1 O at 1.50 Å, 2 Hf at 2.24–2.26 Å, 3 K at 2.81–3.51 Å
O ×1 at 0.7227 0.9128 0.1955; neighbours 2 Hf at 2.03–2.07 Å, 3 K at 2.79–3.04 Å
O ×1 at 0.2675 0.0579 0.0443; neighbours 1 Hf at 2.11 Å, 3 K at 2.62–2.75 Å
O ×1 at 0.1461 0.9746 0.6139; neighbours 1 O at 1.50 Å, 1 Hf at 2.11 Å, 3 K at 2.55–2.72 Å
O ×1 at 0.3759 0.0687 0.6243; neighbours 1 O at 1.50 Å, 2 Hf at 2.10–2.30 Å, 3 K at 2.72–3.45 Å
O ×1 at 0.4119 0.0714 0.8130; neighbours 1 O at 1.50 Å, 2 Hf at 2.16–2.24 Å, 4 K at 2.71–3.49 Å
O ×1 at 0.7278 0.8634 0.8832; neighbours 1 O at 1.50 Å, 1 Hf at 2.18 Å, 4 K at 2.72–2.96 Å
O ×1 at 0.7028 0.1356 0.1690; neighbours 1 O at 1.50 Å, 2 Hf at 2.22 Å, 1 K at 2.59 Å
O ×1 at 0.1962 0.8694 0.3717; neighbours 1 O at 1.32 Å, 1 Hf at 2.26 Å, 3 K at 2.68–3.49 Å
O ×1 at 0.4990 0.8742 0.7866; neighbours 1 O at 1.50 Å, 2 Hf at 2.08–2.42 Å, 3 K at 2.59–3.21 Å
O ×1 at 0.6408 0.1646 0.7280; neighbours 1 O at 1.50 Å, 1 Hf at 2.11 Å, 3 K at 2.61–2.64 Å
Volume 131.5 Å³ per formula unit, formation energy -363 kcal/mol

### Li4Cr5WO12
Space group C2/m (No. 12), 44 atoms in the conventional cell
Cell: a = 5.077 Å, b = 8.849 Å, c = 10.270 Å, β = 97.78 °
Li ×8 at 0.2772 0.1687 0.7899; neighbours 4 O at 1.91–2.00 Å
Cr ×4 at 0.5000 0.3373 0.0000; neighbours 6 O at 1.98–2.02 Å
Cr ×4 at 0.5000 0.1691 0.5000; neighbours 6 O at 1.96–2.00 Å
Cr ×2 at 0.0000 0.5000 0.0000; neighbours 6 O at 1.96–2.02 Å
W ×2 at 0.5000 0.5000 0.5000; neighbours 6 O at 1.90–2.02 Å
O ×8 at 0.3038 0.3306 0.3976; neighbours 1 Li at 1.91 Å, 2 Cr at 1.96–1.98 Å, 1 W at 2.02 Å
O ×8 at 0.3672 0.1720 0.1032; neighbours 3 Cr at 1.98–2.02 Å, 2 Li at 1.98 Å
O ×4 at 0.1478 0.0000 0.8948; neighbours 3 Cr at 1.96–2.01 Å, 2 Li at 2.00 Å
O ×4 at 0.7955 0.5000 0.4041; neighbours 1 W at 1.90 Å, 2 Cr at 2.00 Å
Volume 228.5 Å³ per formula unit, formation energy -1146 kcal/mol

### CaI2O12
Space group Cc (No. 9), 60 atoms in the conventional cell
Cell: a = 8.192 Å, b = 16.752 Å, c = 9.245 Å, β = 113.05 °
Ca ×4 at 0.1418 0.3730 0.5025; neighbours 8 O at 2.30–3.08 Å
I ×4 at 0.2645 0.4663 0.2519; neighbours 3 O at 1.79–1.81 Å
I ×4 at 0.4964 0.2800 0.7344; neighbours 3 O at 1.80 Å
O ×4 at 0.4067 0.6237 0.2494; neighbours 1 I at 1.80 Å, 1 Ca at 2.46 Å
O ×4 at 0.6598 0.1296 0.7433; neighbours 1 I at 1.81 Å, 1 Ca at 2.46 Å
O ×4 at 0.8274 0.2437 0.0454; neighbours 1 I at 1.80 Å, 1 Ca at 2.41 Å
O ×4 at 0.2956 0.5140 0.9521; neighbours 1 I at 1.80 Å, 1 Ca at 2.42 Å
O ×4 at 0.5739 0.1766 0.3690; neighbours 1 O at 1.20 Å
O ×4 at 0.7168 0.5702 0.6420; neighbours 1 O at 1.21 Å
O ×4 at 0.0778 0.4726 0.6431; neighbours 1 I at 1.79 Å, 1 Ca at 2.30 Å
O ×4 at 0.9329 0.2793 0.3658; neighbours 1 I at 1.80 Å, 1 Ca at 2.30 Å
O ×4 at 0.8062 0.4559 0.2703; neighbours 1 O at 1.21 Å, 1 Ca at 3.08 Å
O ×4 at 0.0428 0.2950 0.7415; neighbours 1 O at 1.20 Å, 1 Ca at 2.94 Å
O ×4 at 0.7324 0.6081 0.0450; neighbours 1 O at 1.21 Å
O ×4 at 0.1111 0.1421 0.9438; neighbours 1 O at 1.21 Å
Volume 291.9 Å³ per formula unit, formation energy -212 kcal/mol

### MgCu3Ti3NbO12
Space group P1 (No. 1), 20 atoms in the conventional cell
Cell: a = 6.405 Å, b = 6.427 Å, c = 6.433 Å, α = 109.66 °, β = 109.25 °, γ = 109.32 °
Mg ×1 at 0.4680 0.0717 0.5385; neighbours 6 O at 2.05–2.19 Å
Ti ×1 at 0.9823 0.5313 0.9969; neighbours 6 O at 1.78–2.13 Å
Ti ×1 at 0.4814 0.5338 0.4856; neighbours 6 O at 1.82–2.09 Å
Ti ×1 at 0.9580 0.0181 0.4879; neighbours 6 O at 1.79–2.12 Å
Nb ×1 at 0.4677 0.0034 0.9923; neighbours 6 O at 1.87–2.07 Å
Cu ×1 at 0.0025 0.0806 0.0349; neighbours 4 O at 2.27–2.47 Å
Cu ×1 at 0.9682 0.5030 0.4722; neighbours 4 O at 1.95–1.97 Å
Cu ×1 at 0.4663 0.4954 0.9684; neighbours 4 O at 1.96 Å
O ×1 at 0.6461 0.4820 0.7729; neighbours 1 Cu at 1.97 Å, 2 Ti at 2.00 Å, 1 Mg at 2.17 Å
O ×1 at 0.7865 0.3072 0.0976; neighbours 2 Cu at 1.97–2.35 Å, 1 Nb at 2.00 Å, 1 Ti at 2.01 Å
O ×1 at 0.7864 0.6937 0.4842; neighbours 2 Ti at 1.89–2.00 Å, 1 Cu at 1.95 Å
O ×1 at 0.0861 0.8189 0.2708; neighbours 2 Ti at 1.78–2.12 Å, 1 Mg at 2.07 Å
O ×1 at 0.4833 0.8217 0.6695; neighbours 1 Ti at 1.82 Å, 1 Mg at 2.06 Å, 1 Nb at 2.07 Å
O ×1 at 0.2860 0.1219 0.7718; neighbours 1 Cu at 1.96 Å, 1 Ti at 1.98 Å, 1 Nb at 2.04 Å, 1 Mg at 2.19 Å
O ×1 at 0.6536 0.8677 0.1541; neighbours 1 Nb at 1.93 Å, 1 Cu at 1.96 Å, 1 Ti at 1.99 Å
O ×1 at 0.8485 0.1830 0.6702; neighbours 2 Ti at 1.79–2.13 Å, 1 Mg at 2.06 Å
O ×1 at 0.4483 0.1857 0.2739; neighbours 1 Nb at 1.87 Å, 1 Mg at 2.05 Å, 1 Ti at 2.09 Å, 1 Cu at 2.47 Å
O ×1 at 0.1453 0.3058 0.4572; neighbours 2 Ti at 1.96–2.07 Å, 2 Cu at 1.96–2.27 Å
O ×1 at 0.1453 0.6931 0.8425; neighbours 1 Cu at 1.95 Å, 1 Ti at 1.95 Å, 1 Nb at 1.96 Å
O ×1 at 0.2756 0.4905 0.1525; neighbours 2 Cu at 1.96–2.30 Å, 2 Ti at 1.96 Å
Volume 204.3 Å³ per formula unit, formation energy -1130 kcal/mol

### Li4Cr5Ti4O18
Space group P2_1 (No. 4), 62 atoms in the conventional cell
Cell: a = 2.899 Å, b = 23.232 Å, c = 9.199 Å, β = 90.06 °
Li ×2 at 0.4951 0.0108 0.9455; neighbours 5 O at 2.02–2.13 Å
Li ×2 at 0.4990 0.8047 0.9064; neighbours 5 O at 2.15–2.40 Å
Li ×2 at 0.4997 0.4858 0.4624; neighbours 5 O at 2.05–2.07 Å
Li ×2 at 0.5119 0.7162 0.3540; neighbours 6 O at 2.09–2.41 Å
Ti ×2 at 0.4987 0.9011 0.7256; neighbours 6 O at 1.86–2.04 Å, 2 Ti at 2.90 Å
Ti ×2 at 0.0011 0.1901 0.9498; neighbours 6 O at 1.89–2.14 Å, 2 Ti at 2.90 Å
Ti ×2 at 0.4698 0.6003 0.2368; neighbours 6 O at 1.83–2.10 Å, 2 Ti at 2.90 Å
Ti ×2 at 0.0008 0.3089 0.4529; neighbours 6 O at 1.90–2.07 Å, 2 Ti at 2.90 Å
Cr ×2 at 0.5001 0.4992 0.7605; neighbours 6 O at 1.95–2.07 Å
Cr ×2 at 0.4988 0.6836 0.7098; neighbours 6 O at 1.92–2.26 Å
Cr ×2 at 0.0011 0.4157 0.9351; neighbours 6 O at 1.93–1.98 Å
Cr ×2 at 0.4985 0.8187 0.2015; neighbours 6 O at 1.95–2.14 Å
Cr ×2 at 0.0010 0.0825 0.4255; neighbours 6 O at 1.80–1.96 Å
O ×2 at 0.4994 0.5863 0.7174; neighbours 4 Cr at 1.96–2.26 Å
O ×2 at 0.5007 0.4108 0.7912; neighbours 4 Cr at 1.97–2.14 Å
O ×2 at 0.0053 0.0533 0.8177; neighbours 2 Ti at 1.83–1.94 Å, 2 Li at 2.09–2.13 Å
O ×2 at 0.9996 0.8412 0.7566; neighbours 3 Ti at 2.03–2.07 Å, 2 Li at 2.17 Å
O ×2 at 0.0016 0.3328 0.9364; neighbours 3 Cr at 1.93–1.95 Å, 2 Li at 2.15 Å
O ×2 at 0.5006 0.2410 0.8880; neighbours 2 Ti at 1.95 Å, 1 Cr at 1.98 Å, 2 Li at 2.30–2.40 Å
O ×2 at 0.0009 0.4993 0.9027; neighbours 3 Cr at 1.95 Å, 2 Li at 2.02 Å
O ×2 at 0.9992 0.7055 0.8489; neighbours 1 Ti at 1.89 Å, 2 Cr at 2.00 Å
O ×2 at 0.5015 0.1361 0.9607; neighbours 3 Ti at 1.92–2.00 Å
O ×2 at 0.4987 0.9237 0.9201; neighbours 1 Ti at 1.86 Å, 2 Cr at 1.98 Å, 1 Li at 2.04 Å
O ×2 at 0.0012 0.4470 0.3383; neighbours 2 Ti at 1.89 Å, 2 Li at 2.05 Å
O ×2 at 0.0042 0.6595 0.2702; neighbours 3 Ti at 1.95–2.14 Å, 2 Li at 2.09–2.12 Å
O ×2 at 0.0015 0.1599 0.4141; neighbours 3 Cr at 1.80–1.92 Å
O ×2 at 0.5006 0.2548 0.4026; neighbours 1 Cr at 1.95 Å, 2 Ti at 1.97 Å, 1 Li at 2.41 Å
O ×2 at 0.0006 0.0029 0.3852; neighbours 3 Cr at 1.89–1.98 Å, 2 Li at 2.05 Å
O ×2 at 0.9985 0.7931 0.3413; neighbours 1 Ti at 1.93 Å, 2 Cr at 2.03 Å, 2 Li at 2.28–2.33 Å
O ×2 at 0.5011 0.3613 0.4723; neighbours 3 Ti at 1.90–2.04 Å
O ×2 at 0.4984 0.5742 0.4379; neighbours 2 Cr at 1.93 Å, 1 Ti at 1.95 Å, 1 Li at 2.07 Å
Volume 309.8 Å³ per formula unit, formation energy -1882 kcal/mol

---

Crystal structure (±0.05 eV/atom)

Ga2H11P3O13
Space group P2_1 (No. 4), 58 atoms in the conventional cell
Cell: a = 7.627 Å, b = 9.993 Å, c = 8.058 Å, β = 111.13 °
Ga ×2 at 0.5665 0.8502 0.5231; neighbours 6 O at 1.93–2.01 Å
Ga ×2 at 0.0880 0.5793 0.8783; neighbours 6 O at 1.91–2.06 Å
P ×2 at 0.9551 0.8773 0.8430; neighbours 1 H at 1.39 Å, 3 O at 1.52 Å
P ×2 at 0.7529 0.5746 0.4977; neighbours 1 H at 1.39 Å, 3 O at 1.51 Å
P ×2 at 0.7248 0.1314 0.4216; neighbours 1 H at 1.40 Å, 3 O at 1.51 Å
H ×2 at 0.0251 0.8896 0.7071; neighbours 1 P at 1.39 Å
H ×2 at 0.8828 0.5394 0.4208; neighbours 1 P at 1.39 Å
H ×2 at 0.8503 0.1774 0.5846; neighbours 1 P at 1.40 Å
H ×2 at 0.2661 0.9033 0.2494; neighbours 1 O at 0.98 Å
H ×2 at 0.6630 0.2624 0.7992; neighbours 1 O at 0.97 Å
H ×2 at 0.3833 0.5277 0.1667; neighbours 1 O at 0.98 Å
H ×2 at 0.4582 0.6161 0.0430; neighbours 1 O at 0.99 Å
H ×2 at 0.2314 0.3224 0.8968; neighbours 1 O at 0.98 Å
H ×2 at 0.2212 0.4022 0.7240; neighbours 1 O at 0.98 Å
H ×2 at 0.6093 0.6893 0.8682; neighbours 1 O at 0.98 Å
H ×2 at 0.7604 0.6085 0.0131; neighbours 1 O at 0.97 Å
O ×2 at 0.7419 0.8713 0.7632; neighbours 1 P at 1.52 Å, 1 Ga at 1.93 Å
O ×2 at 0.7032 0.9809 0.4359; neighbours 1 P at 1.52 Å, 1 Ga at 1.95 Å
O ×2 at 0.7112 0.7207 0.4493; neighbours 1 P at 1.51 Å, 1 Ga at 1.93 Å
O ×2 at 0.4583 0.7062 0.6182; neighbours 1 P at 1.51 Å, 1 Ga at 1.95 Å
O ×2 at 0.4161 0.9839 0.5844; neighbours 1 P at 1.52 Å, 1 Ga at 1.94 Å
O ×2 at 0.3714 0.8410 0.2766; neighbours 2 H at 0.97 Å, 1 Ga at 2.01 Å
O ×2 at 0.0402 0.7537 0.9512; neighbours 1 P at 1.52 Å, 1 Ga at 1.92 Å
O ×2 at 0.8428 0.5484 0.6976; neighbours 1 P at 1.53 Å, 1 Ga at 1.94 Å
O ×2 at 0.8118 0.1607 0.2834; neighbours 1 P at 1.52 Å, 1 Ga at 1.91 Å
O ×2 at 0.9850 0.5034 0.0430; neighbours 1 P at 1.53 Å, 1 Ga at 1.93 Å
O ×2 at 0.3484 0.5987 0.0774; neighbours 2 H at 0.98 Å, 1 Ga at 2.06 Å
O ×2 at 0.1692 0.3969 0.8187; neighbours 2 H at 0.98 Å, 1 Ga at 2.04 Å
O ×2 at 0.6530 0.6672 0.9945; neighbours 2 H at 0.97 Å
Volume 286.4 Å³ per formula unit, formation energy -1.617 eV/atom